Relaxed crystal structures (computed, ±1.5 kcal/mol per atom)

Sr3InP3
Space group Pnma (No. 62), 28 atoms in the conventional cell
Cell: a = 12.754 Å, b = 4.303 Å, c = 13.785 Å
Sr ×4 at 0.6445 0.7500 0.4971; neighbours 6 P at 3.03–3.68 Å, 3 In at 3.67–3.78 Å, 8 Sr at 3.87–4.30 Å
Sr ×4 at 0.7736 0.2500 0.7072; neighbours 5 P at 3.00–3.14 Å, 2 In at 3.33 Å, 7 Sr at 3.65–4.30 Å
Sr ×4 at 0.9276 0.7500 0.3953; neighbours 6 P at 3.04–3.49 Å, 7 Sr at 3.65–4.30 Å, 2 In at 3.78 Å
In ×4 at 0.4468 0.7500 0.7016; neighbours 4 P at 2.59–2.63 Å, 7 Sr at 3.33–3.78 Å
P ×4 at 0.2575 0.7500 0.6279; neighbours 1 In at 2.62 Å, 6 Sr at 3.03–3.21 Å
P ×4 at 0.5965 0.2500 0.1149; neighbours 1 In at 2.59 Å, 6 Sr at 3.00–3.68 Å
P ×4 at 0.5466 0.2500 0.6433; neighbours 2 In at 2.63 Å, 5 Sr at 3.03–3.49 Å
Volume 189.1 Å³ per formula unit, formation energy -180 kcal/mol

PaPd2In
Space group Fm-3m (No. 225), 16 atoms in the conventional cell
Cell: a = 6.765 Å
Pa ×4 at 0.5000 0.0000 0.5000; neighbours 8 Pd at 2.93 Å, 6 In at 3.38 Å, 12 Pa at 4.78 Å
In ×4 at 0.5000 0.5000 0.5000; neighbours 8 Pd at 2.93 Å, 6 Pa at 3.38 Å
Pd ×8 at 0.7500 0.7500 0.2500; neighbours 4 Pa at 2.93 Å, 4 In at 2.93 Å, 6 Pd at 3.38 Å
Volume 77.4 Å³ per formula unit, formation energy -64 kcal/mol
Same arrangement of atoms: PaTc2Ge, MgErPd2, PmHoRh2, BeHfRh2